Relaxed crystal structures (calculated, from a machine-learned potential, ±1.2 kcal/mol per atom)

### Y4C7
Space group P2_1/c (No. 14), 44 atoms in the conventional cell
Cell: a = 3.679 Å, b = 12.539 Å, c = 13.734 Å, β = 98.76 °
Y ×4 at 0.1984 0.4855 0.8923
Y ×4 at 0.3763 0.4612 0.6186
Y ×4 at 0.6296 0.6965 0.7894
Y ×4 at 0.2358 0.7373 0.0073
C ×4 at 0.3346 0.8584 0.6747
C ×4 at 0.7423 0.6115 0.5474
C ×4 at 0.0875 0.5832 0.7287
C ×4 at 0.1207 0.8298 0.8476
C ×4 at 0.9125 0.6053 0.6392
C ×4 at 0.1940 0.8491 0.7561
C ×4 at 0.2932 0.3838 0.0503
Volume 156.5 Å³ per formula unit, formation energy -113 kcal/mol

### Bi4N2S3
Space group Pnma (No. 62), 36 atoms in the conventional cell
Cell: a = 6.760 Å, b = 10.797 Å, c = 10.706 Å
Bi ×4 at 0.0966 0.2500 0.3113
Bi ×4 at 0.2276 0.2500 0.9593
Bi ×8 at 0.1922 0.4402 0.5941
S ×4 at 0.4533 0.2500 0.7736
S ×8 at 0.1151 0.5672 0.8676
N ×8 at 0.0557 0.6218 0.5471
Volume 195.4 Å³ per formula unit, formation energy 39 kcal/mol

### SnP3O9
Space group P-6c2 (No. 188), 26 atoms in the conventional cell
Cell: a = 6.698 Å, c = 10.126 Å
Sn ×2 at 0.0000 0.0000 0.5000
P ×6 at 0.8948 0.6076 0.7500
O ×6 at 0.6272 0.5253 0.7500
O ×12 at 0.2674 0.2673 0.8754
Volume 196.7 Å³ per formula unit, formation energy -650 kcal/mol

### SrPt2Cd4
Space group P4_2/mnm (No. 136), 14 atoms in the conventional cell
Cell: a = 8.203 Å, c = 4.445 Å
Sr ×2 at 0.0000 0.0000 0.5000
Cd ×8 at 0.8435 0.5926 0.5000
Pt ×4 at 0.2808 0.7192 0.5000
Volume 149.5 Å³ per formula unit, formation energy -73 kcal/mol
Same arrangement of atoms: YFe4Ge2, TbFe4Si2, CaCu4P2

### Be2RuNi
Space group Fm-3m (No. 225), 16 atoms in the conventional cell
Cell: a = 5.375 Å
Be ×8 at 0.2500 0.7500 0.2500
Ni ×4 at 0.5000 0.0000 0.5000
Ru ×4 at 0.0000 0.0000 0.5000
Volume 38.8 Å³ per formula unit, formation energy -29 kcal/mol
Same arrangement of atoms: LiPmIn2, MgEuTl2, PmPrIn2, Li2CaTl

### Pr2FeRuAs2O2
Space group P-4m2 (No. 115), 8 atoms in the conventional cell
Cell: a = 4.002 Å, c = 8.414 Å
Pr ×2 at 0.0000 0.5000 0.8594
Fe ×1 at 0.0000 0.0000 0.5000
As ×2 at 0.0000 0.5000 0.3421
Ru ×1 at 0.5000 0.5000 0.5000
O ×1 at 0.0000 0.0000 0.0000
O ×1 at 0.5000 0.5000 0.0000
Volume 134.8 Å³ per formula unit, formation energy -366 kcal/mol